# Crystal structures (calculated, ±0.7 kcal/mol per atom)

MnS
Space group Pm-3m (No. 221), 2 atoms in the conventional cell
Cell: a = 3.203 Å
Mn ×1 at 0.5000 0.5000 0.5000; neighbours 8 S at 2.77 Å
S ×1 at 0.0000 0.0000 0.0000; neighbours 8 Mn at 2.77 Å
Volume 32.8 Å³ per formula unit, formation energy -27 kcal/mol

---

MnS
Space group P6_3mc (No. 186), 4 atoms in the conventional cell
Cell: a = 3.989 Å, c = 6.432 Å
Mn ×2 at 0.6667 0.3333 0.0018; neighbours 4 S at 2.43 Å
S ×2 at 0.3333 0.6667 0.1232; neighbours 4 Mn at 2.43 Å
Volume 44.3 Å³ per formula unit, formation energy -52 kcal/mol

---

Mn3S
Space group Pm (No. 6), 4 atoms in the conventional cell
Cell: a = 3.827 Å, b = 3.825 Å, c = 3.832 Å, β = 90.01 °
Mn ×1 at 0.4999 0.5000 0.4995; neighbours 4 S at 2.70–2.72 Å, 8 Mn at 2.70 Å
Mn ×1 at 0.9994 0.0000 0.4990; neighbours 4 S at 2.70–2.72 Å, 8 Mn at 2.70 Å
Mn ×1 at 0.4993 0.0000 0.9990; neighbours 4 S at 2.70 Å, 8 Mn at 2.71 Å
S ×1 at 0.0014 0.5000 0.0025; neighbours 12 Mn at 2.70–2.72 Å
Volume 56.1 Å³ per formula unit, formation energy -1 kcal/mol

---

MnS2
Space group I-4 (No. 82), 12 atoms in the conventional cell
Cell: a = 5.207 Å, c = 9.332 Å
Mn ×2 at 0.0000 0.0000 0.5000; neighbours 4 S at 2.10 Å
Mn ×2 at 0.5000 0.0000 0.7500; neighbours 4 S at 2.34 Å
S ×8 at 0.7384 0.2157 0.3775; neighbours 2 Mn at 2.10–2.34 Å
Volume 63.2 Å³ per formula unit, formation energy -18 kcal/mol

---

Mn2S3
Space group R-3c (No. 167), 30 atoms in the conventional cell
Cell: a = 6.099 Å, c = 16.428 Å
Mn ×12 at 0.0000 0.0000 0.8449; neighbours 6 S at 2.41–2.45 Å
S ×18 at 0.3333 0.9771 0.9167; neighbours 4 Mn at 2.41–2.45 Å
Volume 88.2 Å³ per formula unit, formation energy -89 kcal/mol

---

MnS2
Space group Pnnm (No. 58), 6 atoms in the conventional cell
Cell: a = 4.646 Å, b = 5.552 Å, c = 3.277 Å
Mn ×2 at 0.5000 0.0000 0.5000; neighbours 6 S at 2.26–2.28 Å
S ×4 at 0.6928 0.6270 0.5000; neighbours 3 Mn at 2.26–2.28 Å, 1 S at 2.28 Å
Volume 42.3 Å³ per formula unit, formation energy -43 kcal/mol

# Crystal structures (±0.03 eV per atom)

### MnS2
Space group P2_1/c (No. 14), 12 atoms in the conventional cell
Cell: a = 6.375 Å, b = 4.890 Å, c = 7.041 Å, β = 106.03 °
Mn ×4 at 0.3347 0.2458 0.3326
S ×4 at 0.9501 0.7013 0.9887
S ×4 at 0.3940 0.7543 0.8494
Volume 52.7 Å³ per formula unit, formation energy -1.90 eV per formula unit

---

### MnSb2S4
Space group Pnma (No. 62), 28 atoms in the conventional cell
Cell: a = 11.390 Å, b = 3.794 Å, c = 14.370 Å
Mn ×4 at 0.6832 0.2500 0.8339
Sb ×4 at 0.8550 0.2500 0.5579
Sb ×4 at 0.0412 0.2500 0.1139
S ×4 at 0.2785 0.2500 0.5058
S ×4 at 0.0453 0.7500 0.5954
S ×4 at 0.1907 0.2500 0.2324
S ×4 at 0.5794 0.2500 0.6771
Volume 155.2 Å³ per formula unit, formation energy -3.83 eV per formula unit

---

### MnSb2S4
Space group C2/m (No. 12), 28 atoms in the conventional cell
Cell: a = 12.639 Å, b = 3.781 Å, c = 15.052 Å, β = 113.56 °
Mn ×2 at 0.0000 0.0000 0.0000
Mn ×2 at 0.0000 0.0000 0.5000
Sb ×4 at 0.1443 0.5000 0.3700
Sb ×4 at 0.2657 0.5000 0.1269
S ×4 at 0.1152 0.5000 0.9606
S ×4 at 0.9950 0.0000 0.3307
S ×4 at 0.6555 0.0000 0.5368
S ×4 at 0.8396 0.0000 0.8262
Volume 164.8 Å³ per formula unit, formation energy -3.83 eV per formula unit